# Relaxed crystal structures (computed, machine-learned potential, ±1.2 kcal/mol per atom)

CaV2HP3O12
Space group P2_1/c (No. 14), 76 atoms in the conventional cell
Cell: a = 6.332 Å, b = 19.951 Å, c = 8.917 Å, β = 133.79 °
Ca ×4 at 0.7097 0.9211 0.5631; neighbours 9 O at 2.36–3.05 Å
V ×4 at 0.8352 0.9025 0.2359; neighbours 6 O at 1.96–2.15 Å
V ×4 at 0.1505 0.7905 0.5873; neighbours 6 O at 1.93–2.10 Å
P ×4 at 0.2054 0.8775 0.1184; neighbours 4 O at 1.48–1.58 Å
P ×4 at 0.6402 0.7484 0.0814; neighbours 4 O at 1.51–1.58 Å
P ×4 at 0.3373 0.9499 0.7183; neighbours 4 O at 1.51–1.58 Å
H ×4 at 0.8395 0.9392 0.9151; neighbours 1 O at 0.99 Å
O ×4 at 0.5155 0.8940 0.2240; neighbours 1 P at 1.51 Å, 1 V at 1.96 Å, 1 Ca at 2.41 Å
O ×4 at 0.0020 0.9271 0.9271; neighbours 1 H at 0.99 Å, 1 P at 1.58 Å, 1 Ca at 2.38 Å
O ×4 at 0.1793 0.8985 0.2711; neighbours 1 P at 1.54 Å, 1 V at 1.98 Å, 1 Ca at 2.48 Å
O ×4 at 0.1119 0.8075 0.0435; neighbours 1 P at 1.48 Å, 1 V at 1.97 Å
O ×4 at 0.8520 0.8002 0.2632; neighbours 1 P at 1.58 Å, 2 V at 2.05–2.10 Å
O ×4 at 0.4190 0.7894 0.8862; neighbours 1 P at 1.51 Å, 1 V at 1.93 Å
O ×4 at 0.4887 0.7025 0.1198; neighbours 1 P at 1.53 Å, 1 V at 1.96 Å, 1 Ca at 3.05 Å
O ×4 at 0.8197 0.7012 0.0694; neighbours 1 P at 1.54 Å, 1 V at 1.99 Å, 1 Ca at 2.53 Å
O ×4 at 0.5894 0.9203 0.9313; neighbours 1 P at 1.52 Å, 1 V at 2.02 Å
O ×4 at 0.1075 0.8939 0.5649; neighbours 1 P at 1.58 Å, 2 V at 2.07–2.15 Å, 1 Ca at 2.57 Å
O ×4 at 0.4557 0.9788 0.6317; neighbours 1 P at 1.51 Å, 2 Ca at 2.36 Å
O ×4 at 0.1576 0.9998 0.7232; neighbours 1 P at 1.54 Å, 1 V at 1.98 Å, 1 Ca at 2.63 Å
Volume 203.3 Å³ per formula unit, formation energy -1161 kcal/mol

---

Na4NiP6O24
Space group P-1 (No. 2), 35 atoms in the conventional cell
Cell: a = 6.795 Å, b = 7.878 Å, c = 8.729 Å, α = 84.27 °, β = 71.23 °, γ = 86.78 °
Na ×2 at 0.3462 0.6813 0.4141; neighbours 7 O at 2.26–2.97 Å
Na ×2 at 0.7638 0.4823 0.1616; neighbours 6 O at 2.31–2.60 Å
Ni ×1 at 0.0000 0.0000 0.0000; neighbours 6 O at 1.82 Å
P ×2 at 0.1796 0.2723 0.5446; neighbours 4 O at 1.48–1.61 Å
P ×2 at 0.5206 0.9070 0.7124; neighbours 4 O at 1.46–1.60 Å
P ×2 at 0.2492 0.3833 0.2110; neighbours 4 O at 1.47–1.63 Å
O ×2 at 0.6983 0.5981 0.4165; neighbours 1 P at 1.48 Å, 3 Na at 2.39–2.50 Å
O ×2 at 0.0093 0.8000 0.3270; neighbours 1 P at 1.50 Å, 1 Na at 2.73 Å
O ×2 at 0.3263 0.1152 0.4681; neighbours 2 P at 1.60 Å
O ×2 at 0.0974 0.3459 0.3973; neighbours 2 P at 1.61–1.63 Å, 1 Na at 2.94 Å
O ×2 at 0.5036 0.9128 0.2579; neighbours 1 P at 1.46 Å, 1 Na at 2.26 Å
O ×2 at 0.6724 0.1942 0.2714; neighbours 1 P at 1.53 Å, 2 Na at 2.41–2.97 Å
O ×2 at 0.3552 0.1958 0.1797; neighbours 2 P at 1.59–1.62 Å
O ×2 at 0.1131 0.4150 0.1089; neighbours 1 P at 1.47 Å, 2 Na at 2.31 Å
O ×2 at 0.4080 0.5049 0.2084; neighbours 1 P at 1.48 Å, 2 Na at 2.30–2.32 Å
O ×2 at 0.9175 0.7860 0.0897; neighbours 1 Ni at 1.82 Å, 1 Na at 2.60 Å
O ×2 at 0.7789 0.1444 0.9994; neighbours 1 Ni at 1.83 Å
O ×2 at 0.9786 0.0616 0.2023; neighbours 1 Ni at 1.84 Å
Volume 440.1 Å³ per formula unit, formation energy -1277 kcal/mol

---

SiAs2
Space group Pbam (No. 55), 24 atoms in the conventional cell
Cell: a = 10.025 Å, b = 14.766 Å, c = 3.643 Å
Si ×4 at 0.1936 0.7638 0.0000; neighbours 4 As at 2.38–2.43 Å
Si ×4 at 0.4117 0.6424 0.5000; neighbours 4 As at 2.35–2.38 Å
As ×4 at 0.0975 0.6127 0.0000; neighbours 1 Si at 2.43 Å, 2 As at 2.48 Å
As ×4 at 0.2276 0.5407 0.5000; neighbours 1 Si at 2.38 Å, 2 As at 2.48 Å
As ×4 at 0.0531 0.8936 0.0000; neighbours 3 Si at 2.37 Å
As ×4 at 0.3393 0.7937 0.5000; neighbours 3 Si at 2.35–2.38 Å
Volume 67.4 Å³ per formula unit, formation energy -6 kcal/mol

---

ZnH4N2O8
Space group P2_1/c (No. 14), 30 atoms in the conventional cell
Cell: a = 5.630 Å, b = 5.943 Å, c = 8.446 Å, β = 90.73 °
Zn ×2 at 0.5000 0.0000 0.0000; neighbours 6 O at 2.03–2.16 Å
H ×4 at 0.2942 0.6680 0.8909; neighbours 1 O at 0.97 Å
H ×4 at 0.0907 0.7811 0.9814; neighbours 1 O at 0.97 Å
N ×4 at 0.7520 0.6525 0.8006; neighbours 3 O at 1.22–1.27 Å
O ×4 at 0.9319 0.5780 0.7420; neighbours 1 N at 1.22 Å
O ×4 at 0.5491 0.6183 0.7398; neighbours 1 N at 1.26 Å, 1 Zn at 2.16 Å
O ×4 at 0.7646 0.7687 0.9270; neighbours 1 N at 1.27 Å, 1 Zn at 2.12 Å
O ×4 at 0.2595 0.7465 0.9886; neighbours 2 H at 0.97 Å, 1 Zn at 2.03 Å
Volume 141.3 Å³ per formula unit, formation energy -287 kcal/mol